# Crystal structures (calculated, machine-learned potential, ±5 kJ/mol per atom)

### BaHgSnS4
Space group Ama2 (No. 40), 28 atoms in the conventional cell
Cell: a = 10.772 Å, b = 10.776 Å, c = 6.611 Å
Ba ×4 at 0.0000 0.5000 0.4493; neighbours 8 S at 3.20–3.31 Å
Sn ×4 at 0.2500 0.2870 0.9634; neighbours 4 S at 2.34–2.43 Å
Hg ×4 at 0.2500 0.6723 0.0017; neighbours 4 S at 2.42–2.76 Å
S ×8 at 0.0790 0.7650 0.2330; neighbours 1 Sn at 2.40 Å, 1 Hg at 2.59 Å, 2 Ba at 3.26–3.31 Å
S ×4 at 0.2500 0.4476 0.2023; neighbours 1 Sn at 2.34 Å, 1 Hg at 2.76 Å, 2 Ba at 3.20 Å
S ×4 at 0.2500 0.5958 0.6577; neighbours 1 Hg at 2.42 Å, 1 Sn at 2.43 Å, 2 Ba at 3.20 Å
Volume 191.9 Å³ per formula unit, formation energy -719 kJ/mol

---

### LiFeSi3O8
Space group P2_12_12_1 (No. 19), 52 atoms in the conventional cell
Cell: a = 8.246 Å, b = 8.503 Å, c = 9.288 Å
Li ×4 at 0.0551 0.1694 0.6310; neighbours 5 O at 2.11–2.31 Å
Fe ×4 at 0.1919 0.2039 0.2381; neighbours 4 O at 1.82–1.91 Å
Si ×4 at 0.8095 0.1942 0.1567; neighbours 4 O at 1.59–1.64 Å
Si ×4 at 0.2085 0.9922 0.9777; neighbours 4 O at 1.60–1.65 Å
Si ×4 at 0.8580 0.0001 0.8921; neighbours 4 O at 1.61–1.63 Å
O ×4 at 0.9932 0.2496 0.1635; neighbours 1 Si at 1.59 Å, 1 Fe at 1.82 Å
O ×4 at 0.2007 0.1616 0.8989; neighbours 2 Si at 1.61 Å
O ×4 at 0.8641 0.1475 0.7837; neighbours 1 Si at 1.61 Å, 1 Fe at 1.91 Å, 1 Li at 2.13 Å
O ×4 at 0.1585 0.1342 0.4257; neighbours 1 Si at 1.61 Å, 1 Fe at 1.86 Å, 1 Li at 2.11 Å
O ×4 at 0.7373 0.1451 0.3145; neighbours 2 Si at 1.63 Å, 1 Li at 2.24 Å
O ×4 at 0.2498 0.0164 0.1449; neighbours 1 Si at 1.60 Å, 1 Fe at 1.88 Å, 1 Li at 2.26 Å
O ×4 at 0.7781 0.0482 0.0456; neighbours 2 Si at 1.62 Å
O ×4 at 0.4683 0.0821 0.4314; neighbours 2 Si at 1.63 Å, 1 Li at 2.31 Å
Volume 162.8 Å³ per formula unit, formation energy -3442 kJ/mol

---

### PtC2N2O4
Space group P-1 (No. 2), 18 atoms in the conventional cell
Cell: a = 5.661 Å, b = 6.462 Å, c = 6.956 Å, α = 99.48 °, β = 93.01 °, γ = 114.74 °
Pt ×2 at 0.4792 0.0587 0.3190; neighbours 2 N at 1.81–2.01 Å, 2 O at 2.11–2.13 Å
C ×2 at 0.0821 0.2019 0.2955; neighbours 2 O at 1.21–1.37 Å, 1 C at 1.51 Å
C ×2 at 0.0712 0.0590 0.7559; neighbours 2 O at 1.33–1.41 Å, 1 N at 1.45 Å, 1 C at 1.51 Å
N ×2 at 0.3521 0.1583 0.7469; neighbours 1 C at 1.45 Å, 1 O at 1.50 Å, 1 Pt at 2.01 Å
N ×2 at 0.7501 0.3216 0.2869; neighbours 1 O at 1.32 Å, 1 Pt at 1.81 Å
O ×2 at 0.3073 0.2955 0.3739; neighbours 1 C at 1.21 Å, 1 Pt at 2.13 Å
O ×2 at 0.9245 0.1650 0.7137; neighbours 1 C at 1.33 Å, 1 Pt at 2.11 Å
O ×2 at 0.9867 0.3524 0.2479; neighbours 1 N at 1.32 Å, 1 C at 1.37 Å
O ×2 at 0.2362 0.1325 0.9360; neighbours 1 C at 1.41 Å, 1 N at 1.50 Å
Volume 112.9 Å³ per formula unit, formation energy 148 kJ/mol

---

### RhSn2
Space group P-1 (No. 2), 9 atoms in the conventional cell
Cell: a = 4.512 Å, b = 6.806 Å, c = 7.137 Å, α = 65.23 °, β = 71.65 °, γ = 70.68 °
Sn ×2 at 0.0884 0.2360 0.5880; neighbours 4 Rh at 2.76 Å, 6 Sn at 2.84–3.20 Å
Sn ×2 at 0.2442 0.7638 0.7457; neighbours 4 Rh at 2.75 Å, 6 Sn at 2.84–3.20 Å
Sn ×2 at 0.5802 0.7639 0.0786; neighbours 4 Rh at 2.75 Å, 6 Sn at 2.84–3.20 Å
Rh ×2 at 0.1690 0.5000 0.1672; neighbours 8 Sn at 2.75 Å, 4 Rh at 3.18–3.21 Å
Rh ×1 at 0.5000 0.5000 0.5000; neighbours 8 Sn at 2.76 Å, 4 Rh at 3.18–3.20 Å
Volume 61.3 Å³ per formula unit, formation energy -99 kJ/mol